Relaxed crystal structures (computed, from a machine-learned potential, ±5 kJ/mol per atom)

### TiAgHg2
Space group Pmm2 (No. 25), 4 atoms in the conventional cell
Cell: a = 3.258 Å, b = 4.771 Å, c = 4.771 Å
Ti ×1 at 0.5000 0.0000 0.4981; neighbours 8 Hg at 2.89 Å, 2 Ti at 3.26 Å, 4 Ag at 3.36–3.39 Å
Ag ×1 at 0.5000 0.5000 0.0022; neighbours 8 Hg at 2.89 Å, 2 Ag at 3.26 Å, 4 Ti at 3.36–3.39 Å
Hg ×1 at 0.0000 0.0000 0.9980; neighbours 4 Ti at 2.89 Å, 4 Ag at 2.89 Å, 2 Hg at 3.26 Å
Hg ×1 at 0.0000 0.5000 0.5018; neighbours 4 Ag at 2.89 Å, 4 Ti at 2.89 Å, 2 Hg at 3.26 Å
Volume 74.2 Å³ per formula unit, formation energy -23 kJ/mol

---

### YAgHg2
Space group Fm-3m (No. 225), 16 atoms in the conventional cell
Cell: a = 6.946 Å
Y ×4 at 0.0000 0.0000 0.0000; neighbours 8 Hg at 3.01 Å, 6 Ag at 3.47 Å
Ag ×4 at 0.5000 0.0000 0.0000; neighbours 8 Hg at 3.01 Å, 6 Y at 3.47 Å
Hg ×8 at 0.2500 0.7500 0.7500; neighbours 4 Ag at 3.01 Å, 4 Y at 3.01 Å
Volume 83.8 Å³ per formula unit, formation energy -182 kJ/mol
Same arrangement of atoms: CaGdHg2, YbErZn2, LaPrZn2, AcInTe2

---

### YAg2Hg
Space group Amm2 (No. 38), 8 atoms in the conventional cell
Cell: a = 4.342 Å, b = 3.397 Å, c = 11.525 Å
Y ×2 at 0.5000 0.5000 0.5760; neighbours 7 Ag at 2.95–3.29 Å, 4 Hg at 3.29 Å, 4 Y at 3.40–4.34 Å
Ag ×2 at 0.5000 0.0000 0.8202; neighbours 4 Ag at 2.68–3.40 Å, 3 Y at 2.95–3.29 Å, 4 Hg at 2.99 Å
Ag ×2 at 0.0000 0.0000 0.6834; neighbours 4 Ag at 2.68–3.40 Å, 4 Y at 3.02 Å, 3 Hg at 3.03–3.22 Å
Hg ×2 at 0.0000 0.5000 0.9203; neighbours 7 Ag at 2.99–3.22 Å, 4 Y at 3.29 Å
Volume 85.0 Å³ per formula unit, formation energy -66 kJ/mol

---

### YbAgHg2
Space group Fm-3m (No. 225), 16 atoms in the conventional cell
Cell: a = 7.014 Å
Yb ×4 at 0.0000 0.0000 0.5000; neighbours 8 Hg at 3.04 Å, 6 Ag at 3.51 Å
Ag ×4 at 0.0000 0.0000 0.0000; neighbours 8 Hg at 3.04 Å, 6 Yb at 3.51 Å
Hg ×8 at 0.7500 0.7500 0.7500; neighbours 4 Ag at 3.04 Å, 4 Yb at 3.04 Å
Volume 86.3 Å³ per formula unit, formation energy -154 kJ/mol
Same arrangement of atoms: LiAcTl2, BaCaHg2, Mg2YbAc, Li2MgIn